Crystal structures (calculated, ±0.03 eV/atom)

LiV4OF11
Space group P2 (No. 3), 17 atoms in the conventional cell
Cell: a = 5.380 Å, b = 5.106 Å, c = 7.294 Å, β = 94.83 °
Li ×1 at 0.5000 0.9842 0.0000; neighbours 2 F at 1.87 Å, 1 O at 1.91 Å
V ×2 at 0.0056 0.9969 0.2545; neighbours 6 F at 1.91–1.96 Å
V ×2 at 0.4944 0.5060 0.7592; neighbours 1 O at 1.83 Å, 5 F at 1.96–2.03 Å
O ×1 at 0.5000 0.6105 0.0000; neighbours 2 V at 1.83 Å, 1 Li at 1.91 Å
F ×1 at 0.0000 0.1256 0.5000; neighbours 2 V at 1.91 Å
F ×2 at 0.3103 0.1734 0.8192; neighbours 1 Li at 1.87 Å, 2 V at 1.96–2.03 Å
F ×2 at 0.8017 0.2983 0.8085; neighbours 2 V at 1.93–1.97 Å
F ×1 at 0.5000 0.3939 0.5000; neighbours 2 V at 1.98 Å
F ×2 at 0.1831 0.6924 0.6867; neighbours 2 V at 1.92–1.96 Å
F ×2 at 0.6818 0.8229 0.6966; neighbours 2 V at 1.91–1.98 Å
F ×1 at 0.0000 0.8805 0.0000; neighbours 2 V at 1.95 Å
Volume 199.6 Å³ per formula unit, formation energy -3.078 eV/atom

LiVOF3
Space group P2_1/c (No. 14), 24 atoms in the conventional cell
Cell: a = 7.821 Å, b = 5.026 Å, c = 7.147 Å, β = 105.04 °
Li ×4 at 0.8834 0.1988 0.0311; neighbours 4 F at 1.86–2.22 Å
V ×4 at 0.6541 0.7875 0.2661; neighbours 2 O at 1.65–2.00 Å, 4 F at 1.91–1.95 Å
O ×4 at 0.5320 0.0461 0.8150; neighbours 2 V at 1.65–2.00 Å
F ×4 at 0.8734 0.8888 0.8863; neighbours 2 Li at 1.86–1.89 Å, 1 V at 1.92 Å
F ×4 at 0.8065 0.4197 0.7525; neighbours 1 V at 1.91 Å, 2 Li at 1.93–2.22 Å
F ×4 at 0.6771 0.8925 0.5344; neighbours 2 V at 1.94–1.95 Å
Volume 67.8 Å³ per formula unit, formation energy -2.940 eV/atom

LiV2O3F3
Space group P1 (No. 1), 27 atoms in the conventional cell
Cell: a = 4.996 Å, b = 5.045 Å, c = 13.297 Å, α = 90.15 °, β = 90.23 °, γ = 119.46 °
Li ×1 at 0.3173 0.6789 0.6303; neighbours 3 O at 1.90–2.27 Å, 3 F at 1.99–2.14 Å
Li ×1 at 0.6557 0.3134 0.9670; neighbours 3 F at 1.90–2.21 Å, 3 O at 1.98–2.13 Å
Li ×1 at 0.9805 0.9970 0.2847; neighbours 3 F at 1.90–2.31 Å, 3 O at 1.96–2.38 Å
V ×1 at 0.3127 0.6753 0.3357; neighbours 3 O at 1.63–2.09 Å, 3 F at 1.96–1.98 Å
V ×1 at 0.0191 0.0425 0.5134; neighbours 3 O at 1.64–2.23 Å, 3 F at 1.96–2.02 Å
V ×1 at 0.0094 0.9874 0.9987; neighbours 3 O at 1.83–2.02 Å, 3 F at 1.92–2.03 Å
V ×1 at 0.3549 0.6805 0.8489; neighbours 3 O at 1.66–2.07 Å, 3 F at 1.97–2.08 Å
V ×1 at 0.5983 0.3219 0.1750; neighbours 3 O at 1.67–1.71 Å, 3 F at 2.09–2.12 Å
V ×1 at 0.6189 0.3233 0.6710; neighbours 3 O at 1.64–2.19 Å, 3 F at 1.95–2.01 Å
O ×1 at 0.0909 0.7322 0.4115; neighbours 2 V at 1.63–2.23 Å, 1 Li at 2.38 Å
O ×1 at 0.2815 0.9558 0.9142; neighbours 2 V at 1.82 Å, 1 Li at 1.98 Å
O ×1 at 0.3507 0.2850 0.0836; neighbours 2 V at 1.67–1.97 Å, 1 Li at 2.13 Å
O ×1 at 0.4062 0.4004 0.7454; neighbours 2 V at 1.64–2.07 Å, 1 Li at 2.27 Å
O ×1 at 0.6191 0.6086 0.2472; neighbours 2 V at 1.69–2.09 Å, 1 Li at 1.96 Å
O ×1 at 0.3361 0.0416 0.5824; neighbours 2 V at 1.83–1.85 Å, 1 Li at 1.90 Å
O ×1 at 0.6425 0.6928 0.9158; neighbours 2 V at 1.66–2.02 Å, 1 Li at 2.06 Å
O ×1 at 0.3799 0.0046 0.2453; neighbours 2 V at 1.71–1.94 Å, 1 Li at 2.05 Å
O ×1 at 0.9570 0.2863 0.5766; neighbours 2 V at 1.64–2.19 Å, 1 Li at 2.04 Å
F ×1 at 0.0195 0.5936 0.7411; neighbours 1 Li at 1.99 Å, 2 V at 2.01–2.08 Å
F ×1 at 0.0193 0.3307 0.9173; neighbours 1 Li at 1.90 Å, 2 V at 1.97–2.03 Å
F ×1 at 0.2861 0.3238 0.4101; neighbours 2 V at 1.96–1.98 Å, 1 Li at 2.31 Å
F ×1 at 0.6020 0.9839 0.7458; neighbours 2 V at 1.95–1.98 Å, 1 Li at 2.14 Å
F ×1 at 0.7051 0.9442 0.4033; neighbours 2 V at 1.96–2.02 Å, 1 Li at 2.03 Å
F ×1 at 0.6989 0.6708 0.5805; neighbours 2 V at 1.99–2.00 Å, 1 Li at 2.04 Å
F ×1 at 0.9375 0.6511 0.0831; neighbours 2 V at 1.92–2.09 Å, 1 Li at 2.21 Å
F ×1 at 0.7324 0.0794 0.0799; neighbours 2 V at 1.98–2.09 Å, 1 Li at 2.06 Å
F ×1 at 0.9979 0.3678 0.2476; neighbours 1 Li at 1.90 Å, 2 V at 1.96–2.12 Å
Volume 97.3 Å³ per formula unit, formation energy -2.734 eV/atom

Li2VO2F
Space group P1 (No. 1), 24 atoms in the conventional cell
Cell: a = 5.830 Å, b = 5.836 Å, c = 7.757 Å, α = 68.35 °, β = 79.53 °, γ = 60.18 °
Li ×1 at 0.8152 0.4178 0.8663; neighbours 3 O at 1.85–2.38 Å, 3 F at 1.94–2.24 Å
Li ×1 at 0.3476 0.8792 0.8569; neighbours 4 O at 1.86–2.35 Å, 2 F at 2.01–2.04 Å
Li ×1 at 0.8385 0.8921 0.8603; neighbours 4 F at 1.92–2.26 Å, 2 O at 2.23–2.25 Å
Li ×1 at 0.3347 0.4192 0.8642; neighbours 3 O at 1.86–2.36 Å, 3 F at 1.96–2.24 Å
Li ×1 at 0.6512 0.5838 0.1454; neighbours 4 O at 1.87–2.32 Å, 2 F at 2.05 Å
Li ×1 at 0.1717 0.0913 0.1484; neighbours 3 F at 2.00 Å, 3 O at 2.10–2.28 Å
Li ×1 at 0.6506 0.1255 0.1394; neighbours 4 O at 1.86–2.42 Å, 2 F at 2.02–2.04 Å
Li ×1 at 0.1975 0.5814 0.1421; neighbours 4 O at 1.86–2.42 Å, 2 F at 2.04–2.05 Å
V ×1 at 0.4915 0.2463 0.4935; neighbours 5 O at 1.98 Å, 1 F at 2.12 Å, 2 V at 2.79 Å
V ×1 at 0.9988 0.7498 0.4997; neighbours 6 O at 2.00–2.02 Å
V ×1 at 0.4935 0.7652 0.4947; neighbours 5 O at 1.98–2.00 Å, 1 F at 2.14 Å, 2 V at 2.80–2.82 Å
V ×1 at 0.0122 0.2474 0.4936; neighbours 5 O at 1.98 Å, 1 F at 2.12 Å, 2 V at 2.79–2.82 Å
O ×1 at 0.5017 0.5020 0.9969; neighbours 6 Li at 1.85–1.87 Å
O ×1 at 0.6618 0.8479 0.6495; neighbours 3 V at 1.98–2.02 Å, 3 Li at 2.19–2.26 Å
O ×1 at 0.1689 0.3396 0.6487; neighbours 3 V at 1.98–2.02 Å, 3 Li at 2.35–2.38 Å
O ×1 at 0.8306 0.1594 0.3539; neighbours 3 V at 1.98–2.01 Å, 3 Li at 2.22–2.28 Å
O ×1 at 0.3380 0.6538 0.3532; neighbours 3 V at 1.98–2.02 Å, 3 Li at 2.18–2.26 Å
O ×1 at 0.8290 0.6523 0.3552; neighbours 3 V at 1.98–2.00 Å, 3 Li at 2.32–2.42 Å
O ×1 at 0.1658 0.8465 0.6487; neighbours 3 V at 1.99–2.01 Å, 3 Li at 2.19–2.25 Å
O ×1 at 0.3309 0.1624 0.3339; neighbours 3 V at 1.98 Å, 3 Li at 2.10–2.15 Å
F ×1 at 0.9994 0.0014 0.9989; neighbours 6 Li at 1.98–2.05 Å
F ×1 at 0.5022 0.0019 0.9962; neighbours 6 Li at 1.97–2.05 Å
F ×1 at 0.6679 0.3334 0.6608; neighbours 3 V at 2.12–2.14 Å, 3 Li at 2.24–2.26 Å
F ×1 at 0.0005 0.5004 0.9996; neighbours 6 Li at 1.92–2.06 Å
Volume 53.2 Å³ per formula unit, formation energy -2.645 eV/atom

---

Crystal structure

### LiV2OF5
Space group C2 (No. 5), 72 atoms in the conventional cell
Cell: a = 9.522 Å, b = 5.060 Å, c = 17.376 Å, β = 104.68 °
Li ×4 at 0.9276 0.4516 0.1184; neighbours 4 F at 1.91–2.32 Å, 2 O at 1.95–2.38 Å
Li ×4 at 0.9284 0.9312 0.6135; neighbours 5 F at 1.88–2.24 Å, 1 O at 2.29 Å
V ×4 at 0.0568 0.9627 0.1898; neighbours 1 O at 1.82 Å, 5 F at 1.90–2.05 Å
V ×4 at 0.9404 0.4222 0.3044; neighbours 1 O at 1.81 Å, 5 F at 1.94–2.04 Å
V ×4 at 0.1779 0.9293 0.5602; neighbours 1 O at 1.81 Å, 5 F at 1.96–2.03 Å
V ×4 at 0.3234 0.9583 0.9407; neighbours 1 O at 1.80 Å, 5 F at 1.95–2.05 Å
O ×4 at 0.9687 0.2532 0.2176; neighbours 2 V at 1.81 Å, 1 Li at 1.95 Å
O ×2 at 0.0000 0.0183 0.5000; neighbours 2 V at 1.81 Å, 2 Li at 2.29 Å
O ×2 at 0.5000 0.0496 0.0000; neighbours 2 V at 1.80 Å, 2 Li at 2.38 Å
F ×4 at 0.1309 0.2857 0.3757; neighbours 1 Li at 1.90 Å, 2 V at 2.01–2.04 Å
F ×4 at 0.2505 0.5526 0.7540; neighbours 2 V at 1.90–1.96 Å
F ×4 at 0.0910 0.6257 0.6011; neighbours 2 V at 1.96–2.02 Å, 1 Li at 2.24 Å
F ×4 at 0.4075 0.6439 0.9049; neighbours 2 V at 1.95–1.99 Å, 1 Li at 2.32 Å
F ×4 at 0.7865 0.7378 0.5359; neighbours 1 Li at 1.92 Å, 2 V at 1.98–2.03 Å
F ×4 at 0.9644 0.7568 0.7124; neighbours 1 Li at 1.88 Å, 2 V at 1.98–2.05 Å
F ×4 at 0.7864 0.2688 0.0372; neighbours 1 Li at 1.92 Å, 2 V at 1.98–2.04 Å
F ×4 at 0.1291 0.8109 0.8759; neighbours 1 Li at 1.91 Å, 2 V at 2.00–2.05 Å
F ×4 at 0.3664 0.1312 0.8468; neighbours 2 V at 1.98 Å, 1 Li at 2.11 Å
F ×4 at 0.1418 0.1209 0.6531; neighbours 2 V at 1.94–1.99 Å, 1 Li at 2.19 Å
Volume 101.2 Å³ per formula unit, formation energy -3.017 eV/atom